Crystal structures (calculated, from a machine-learned potential, ±5 kJ/mol per atom)

SnH8C4I4
Space group P-42_1c (No. 114), 34 atoms in the conventional cell
Cell: a = 9.256 Å, c = 7.228 Å
Sn ×2 at 0.5000 0.5000 0.0000; neighbours 4 C at 2.14 Å, 4 I at 3.53 Å
H ×8 at 0.2588 0.6559 0.9113; neighbours 1 C at 1.09 Å
H ×8 at 0.2962 0.5327 0.7272; neighbours 1 C at 1.09 Å
C ×8 at 0.3431 0.6053 0.8291; neighbours 2 H at 1.09 Å, 1 Sn at 2.14 Å, 1 I at 2.15 Å
I ×8 at 0.4400 0.7779 0.6746; neighbours 1 C at 2.15 Å, 1 Sn at 3.53 Å
Volume 309.6 Å³ per formula unit, formation energy 88 kJ/mol

---

Ni5O11
Space group P1 (No. 1), 16 atoms in the conventional cell
Cell: a = 4.862 Å, b = 5.615 Å, c = 7.427 Å, α = 101.30 °, β = 109.11 °, γ = 98.20 °
Ni ×1 at 0.8004 0.0048 0.6070; neighbours 6 O at 1.86–1.94 Å
Ni ×1 at 0.6119 0.0030 0.2071; neighbours 6 O at 1.86 Å
Ni ×1 at 0.4132 0.0030 0.8113; neighbours 6 O at 1.86–1.95 Å
Ni ×1 at 0.2082 0.0017 0.4018; neighbours 6 O at 1.86–1.95 Å
Ni ×1 at 0.0120 0.0040 0.0069; neighbours 6 O at 1.86 Å
O ×1 at 0.4201 0.8291 0.5707; neighbours 3 Ni at 1.87 Å
O ×1 at 0.2307 0.8240 0.1650; neighbours 3 Ni at 1.87–1.89 Å
O ×1 at 0.0285 0.8330 0.7702; neighbours 3 Ni at 1.86 Å
O ×1 at 0.8304 0.8312 0.3733; neighbours 3 Ni at 1.87 Å
O ×1 at 0.6371 0.8254 0.9755; neighbours 3 Ni at 1.86–1.89 Å
O ×1 at 0.9916 0.1789 0.2424; neighbours 3 Ni at 1.86–1.87 Å
O ×1 at 0.7882 0.1794 0.8444; neighbours 3 Ni at 1.86–1.88 Å
O ×1 at 0.5860 0.1786 0.4412; neighbours 3 Ni at 1.86–1.88 Å
O ×1 at 0.3932 0.1793 0.0440; neighbours 3 Ni at 1.86–1.88 Å
O ×1 at 0.1913 0.1927 0.6453; neighbours 1 O at 1.28 Å, 3 Ni at 1.94 Å
O ×1 at 0.2571 0.4317 0.6938; neighbours 1 O at 1.28 Å
Volume 183.1 Å³ per formula unit, formation energy -986 kJ/mol